## Relaxed crystal structures (calculated, ±5 kJ/mol per atom)

### CaB2H2
Space group C2/m (No. 12), 20 atoms in the conventional cell
Cell: a = 16.480 Å, b = 3.572 Å, c = 3.363 Å, β = 93.53 °
Ca ×4 at 0.1152 0.0000 0.2833; neighbours 4 H at 2.08–2.22 Å, 9 B at 2.48–3.03 Å
B ×4 at 0.4931 0.0000 0.2502; neighbours 2 B at 1.68–1.71 Å, 6 Ca at 2.69–3.03 Å
B ×4 at 0.2465 0.5000 0.3840; neighbours 2 H at 1.23 Å, 2 B at 1.95 Å, 3 Ca at 2.48–2.81 Å
H ×4 at 0.3058 0.5000 0.1769; neighbours 1 B at 1.23 Å, 2 Ca at 2.08–2.17 Å
H ×4 at 0.3119 0.0000 0.8612; neighbours 1 B at 1.23 Å, 2 Ca at 2.22 Å
Volume 49.4 Å³ per formula unit, formation energy −49 kJ/mol

### CaB2H2
Space group Cmc2_1 (No. 36), 20 atoms in the conventional cell
Cell: a = 3.198 Å, b = 8.508 Å, c = 7.825 Å
Ca ×4 at 0.5000 0.3418 0.4497; neighbours 5 H at 2.20–2.74 Å, 9 B at 2.66–3.13 Å
B ×4 at 0.5000 0.0847 0.2296; neighbours 1 H at 1.24 Å, 2 B at 1.72 Å, 5 Ca at 2.78–3.13 Å
B ×4 at 0.0000 0.1217 0.2980; neighbours 1 H at 1.25 Å, 2 B at 1.72 Å, 4 Ca at 2.66–2.74 Å
H ×4 at 0.5000 0.0227 0.0858; neighbours 1 B at 1.24 Å, 2 Ca at 2.24 Å
H ×4 at 0.5000 0.3362 0.9517; neighbours 1 B at 1.25 Å, 3 Ca at 2.20–2.74 Å
Volume 53.2 Å³ per formula unit, formation energy −129 kJ/mol

* * *

CaB2H4
Space group Pm (No. 6), 28 atoms in the conventional cell
Cell: a = 4.025 Å, b = 3.300 Å, c = 17.023 Å, β = 94.77 °
Ca ×1 at 0.1028 0.0000 0.1143; neighbours 11 H at 2.18–2.87 Å, 7 B at 2.67–3.04 Å
Ca ×1 at 0.5017 0.5000 0.3633; neighbours 11 H at 2.17–2.95 Å, 9 B at 2.64–3.16 Å
Ca ×1 at 0.9589 0.5000 0.9098; neighbours 9 H at 2.13–2.76 Å, 9 B at 2.70–3.05 Å
Ca ×1 at 0.2330 0.0000 0.6115; neighbours 11 H at 2.14–2.80 Å, 9 B at 2.64–3.04 Å
B ×1 at 0.9813 0.0000 0.7596; neighbours 2 H at 1.24 Å, 2 B at 1.84 Å, 3 Ca at 2.80–3.05 Å
B ×1 at 0.1764 0.5000 0.7505; neighbours 3 H at 1.23–1.34 Å, 2 B at 1.84 Å, 3 Ca at 2.91 Å
B ×1 at 0.0518 0.5000 0.2415; neighbours 2 H at 1.23–1.24 Å, 2 B at 1.85 Å, 4 Ca at 2.64–3.16 Å
B ×1 at 0.9790 0.0000 0.2862; neighbours 2 H at 1.24 Å, 2 B at 1.85 Å, 5 Ca at 2.90–3.01 Å
B ×1 at 0.5320 0.0000 0.9860; neighbours 1 H at 1.25 Å, 2 B at 1.84 Å, 6 Ca at 2.78–3.04 Å
B ×1 at 0.7282 0.5000 0.5389; neighbours 2 H at 1.24 Å, 2 B at 1.85 Å, 5 Ca at 2.82–3.05 Å
B ×1 at 0.4473 0.5000 0.0282; neighbours 2 H at 1.26 Å, 2 B at 1.84 Å, 4 Ca at 2.67–3.00 Å
B ×1 at 0.6217 0.0000 0.4943; neighbours 2 H at 1.22–1.24 Å, 2 B at 1.85 Å, 4 Ca at 2.64–3.04 Å
H ×2 at 0.4230 0.3668 0.8018; neighbours 1 B at 1.34 Å, 2 Ca at 2.75 Å
H ×1 at 0.1050 0.0000 0.3559; neighbours 1 B at 1.25 Å, 4 Ca at 2.29–2.95 Å
H ×1 at 0.3383 0.5000 0.2194; neighbours 1 B at 1.24 Å, 3 Ca at 2.48–2.56 Å
H ×1 at 0.7708 0.0000 0.7025; neighbours 1 B at 1.24 Å, 2 Ca at 2.52–2.56 Å
H ×1 at 0.6712 0.5000 0.6101; neighbours 1 B at 1.25 Å, 4 Ca at 2.42–2.80 Å
H ×1 at 0.5169 0.5000 0.1022; neighbours 1 B at 1.27 Å, 4 Ca at 2.37–2.87 Å
H ×1 at 0.7624 0.0000 0.4334; neighbours 1 B at 1.22 Å, 2 Ca at 2.24 Å
H ×1 at 0.8393 0.0000 0.9811; neighbours 1 B at 1.25 Å, 3 Ca at 2.13–2.42 Å
H ×1 at 0.0371 0.5000 0.5426; neighbours 1 B at 1.24 Å, 2 Ca at 2.14 Å
H ×1 at 0.1358 0.5000 0.0321; neighbours 1 B at 1.26 Å, 3 Ca at 2.14–2.18 Å
H ×1 at 0.3199 0.0000 0.4722; neighbours 1 B at 1.24 Å, 3 Ca at 2.42–2.63 Å
H ×1 at 0.8680 0.5000 0.1804; neighbours 1 B at 1.23 Å, 2 Ca at 2.25 Å
H ×1 at 0.6764 0.0000 0.2953; neighbours 1 B at 1.24 Å, 2 Ca at 2.17 Å
H ×1 at 0.8026 0.0000 0.8154; neighbours 1 B at 1.24 Å, 2 Ca at 2.35 Å
H ×1 at 0.3513 0.5000 0.6949; neighbours 1 B at 1.23 Å, 2 Ca at 2.20 Å
Volume 56.3 Å³ per formula unit, formation energy -152 kJ/mol

CaB2H
Space group Pbcm (No. 57), 16 atoms in the conventional cell
Cell: a = 3.833 Å, b = 14.901 Å, c = 3.176 Å
Ca ×4 at 0.4806 0.1294 0.2500; neighbours 3 H at 2.13–2.57 Å, 12 B at 2.72–3.24 Å
B ×4 at 0.9397 0.9870 0.2500; neighbours 1 H at 1.24 Å, 2 B at 1.70 Å, 6 Ca at 2.76–3.24 Å
B ×4 at 0.0208 0.7591 0.2500; neighbours 2 B at 1.61 Å, 6 Ca at 2.72–3.00 Å
H ×4 at 0.6328 0.9618 0.2500; neighbours 1 B at 1.24 Å, 3 Ca at 2.13–2.57 Å
Volume 45.4 Å³ per formula unit, formation energy -89 kJ/mol

CaB2H8
Space group P4_2/m (No. 84), 22 atoms in the conventional cell
Cell: a = 6.672 Å, c = 4.355 Å
Ca ×2 at 0.5000 0.0000 0.0000; neighbours 14 H at 2.26–2.94 Å, 6 B at 2.84–2.89 Å
B ×4 at 0.2177 0.3178 0.0000; neighbours 4 H at 1.21 Å, 3 Ca at 2.84–2.89 Å
H ×4 at 0.1681 0.4930 0.0000; neighbours 1 B at 1.21 Å, 2 Ca at 2.45 Å
H ×4 at 0.3992 0.3237 0.0000; neighbours 1 B at 1.21 Å, 1 Ca at 2.26 Å
H ×8 at 0.1554 0.2303 0.2268; neighbours 1 B at 1.22 Å, 2 Ca at 2.39–2.94 Å
Volume 96.9 Å³ per formula unit, formation energy -403 kJ/mol

Ca2HBN2
Space group Pnma (No. 62), 24 atoms in the conventional cell
Cell: a = 9.107 Å, b = 3.646 Å, c = 9.978 Å
Ca ×4 at 0.6758 0.2500 0.5251; neighbours 3 N at 2.33–2.55 Å, 3 H at 2.34 Å
Ca ×4 at 0.5251 0.2500 0.1555; neighbours 5 N at 2.38–2.61 Å, 1 H at 2.47 Å
B ×4 at 0.7358 0.2500 0.8239; neighbours 2 N at 1.32–1.35 Å
H ×4 at 0.9598 0.2500 0.1043; neighbours 4 Ca at 2.34–2.47 Å
N ×4 at 0.6780 0.7500 0.2171; neighbours 1 B at 1.32 Å, 3 Ca at 2.33–2.38 Å
N ×4 at 0.8465 0.7500 0.4364; neighbours 1 B at 1.35 Å, 5 Ca at 2.48–2.61 Å
Volume 82.8 Å³ per formula unit, formation energy -655 kJ/mol